Q2TcOs (Fm-3m), Q = V, Nb and Ta (computed, machine-learned potential, ±0.05 eV per atom)

- V2TcOs: a 6.014 Å, volume per formula unit 54.4 Å³, Q–Os distance 2.60 Å, energy of formation -1.51 eV per formula unit
- Nb2TcOs: a 6.323 Å, volume per formula unit 63.2 Å³, Q–Os distance 2.74 Å, energy of formation -1.25 eV per formula unit
- Ta2TcOs: a 6.318 Å, volume per formula unit 63.1 Å³, Q–Os distance 2.74 Å, energy of formation -1.82 eV per formula unit


Crystal structure (±0.05 eV/atom)

Tc3P
Space group I-42m (No. 121), 32 atoms in the conventional cell
Cell: a = 9.463 Å, c = 4.829 Å
Tc ×8 at 0.6493 0.0000 0.5000
Tc ×8 at 0.2968 0.7032 0.2878
Tc ×8 at 0.0986 0.9014 0.3027
P ×8 at 0.2892 0.0000 0.0000
Volume 54.1 Å³ per formula unit, formation energy -0.384 eV/atom
Same arrangement of atoms: Zr3Rh


Polymorphs of Tc2P3 (±7 meV/atom)

a) P-1, 70.9 Å³ per formula unit, relative energy 0 meV/atom; a = 6.286 Å, b = 6.302 Å, c = 7.649 Å, α = 95.8 °, β = 101.8 °, γ = 104.4 °
   Tc: 6 P at 2.29–2.71 Å, 5 Tc at 2.77–3.41 Å
   P: 0 to 1 P at 2.22–2.39 Å, 4 Tc at 2.29–2.71 Å

b) C2/m, 70.6 Å³ per formula unit, relative energy 6 meV/atom; a = 12.319 Å, b = 3.081 Å, c = 8.966 Å, β = 123.9 °
   Tc: 6 P at 2.29–2.73 Å, 5 Tc at 2.89–3.08 Å
   P: 0 to 1 P at 2.22–2.38 Å, 4 Tc at 2.29–2.73 Å


Polymorphs of Tc3Pd

A) P6_3/mmc, 56.6 Å³ per formula unit, energy above the lowest 0 meV/atom; a = 5.476 Å, c = 4.362 Å
   Tc (0.840, 0.160, 0.750): 8 Tc at 2.62–2.85 Å, 4 Pd at 2.73 Å
   Pd (0.667, 0.333, 0.250): 12 Tc at 2.73 Å

B) P-6m2, 56.9 Å³ per formula unit, energy above the lowest 96 meV/atom; a = 2.731 Å, c = 8.808 Å
   Tc (0.333, 0.667, 0.000): 12 Tc at 2.68–2.73 Å
   Tc (0.667, 0.333, 0.754): 9 Tc at 2.68–2.73 Å, 3 Pd at 2.74 Å
   Pd (0.333, 0.667, 0.500): 6 Pd at 2.73 Å, 6 Tc at 2.74 Å

C) R-3m, 57.1 Å³ per formula unit, energy above the lowest 132 meV/atom; a = 2.715 Å, c = 26.831 Å
   Tc (0.667, 0.333, 0.085): 9 Tc at 2.69–2.71 Å, 3 Pd at 2.77 Å
   Tc (0.333, 0.667, 0.167): 12 Tc at 2.69–2.71 Å
   Pd (0.667, 0.333, 0.333): 6 Pd at 2.71 Å, 6 Tc at 2.77 Å


Polymorphs of PtTc2N4O8 (±10 kJ/mol)

1) P-1, 186.3 Å³ per formula unit, relative energy 0.0 kJ/mol; a = 4.170 Å, b = 5.091 Å, c = 9.365 Å, α = 91.5 °, β = 97.3 °, γ = 108.7 °
   Tc: 5 O at 1.66–2.00 Å
   Pt: 4 N at 2.06 Å
   N: 1 N at 1.30 Å, 1 O at 1.31–1.32 Å, 1 Pt at 2.06 Å
   O: 0 to 1 N at 1.31–1.32 Å, 1 to 2 Tc at 1.66–2.00 Å

2) Cm, 194.3 Å³ per formula unit, relative energy 206.6 kJ/mol; a = 14.972 Å, b = 3.725 Å, c = 7.076 Å, β = 100.0 °
   Tc: 4 to 5 O at 1.67–2.16 Å, 1 to 3 N at 2.12–2.32 Å
   Pt: 4 N at 1.93–2.03 Å
   N: 1 O at 1.19–1.31 Å, 1 Pt at 1.93–2.03 Å, 1 Tc at 2.12–2.32 Å
   O: 0 to 1 N at 1.19–1.31 Å, 0 to 2 Tc at 1.67–2.16 Å

3) P-1, 178.6 Å³ per formula unit, relative energy 155.4 kJ/mol; a = 3.656 Å, b = 6.022 Å, c = 8.376 Å, α = 81.6 °, β = 82.4 °, γ = 80.0 °
   Tc: 6 O at 1.83–2.24 Å, 1 N at 2.14 Å
   Pt: 4 N at 2.04–2.21 Å
   N: 1 O at 1.20–1.29 Å, 1 Pt at 2.04–2.21 Å, 0 to 1 Tc at 2.14 Å
   O: 0 to 1 N at 1.20–1.29 Å, 1 to 2 Tc at 1.83–2.24 Å


Polymorphs of Tc3Pt (±3 kJ/mol)

A) P6_3/mmc, 56.9 Å³ per formula unit, relative energy 0.0 kJ/mol
   Tc: 8 Tc at 2.62–2.87 Å, 4 Pt at 2.74 Å
   Pt: 12 Tc at 2.74 Å
B) P-6m2, 57.3 Å³ per formula unit, relative energy 75.9 kJ/mol
   Tc: 12 Tc at 2.68–2.74 Å
   Tc: 9 Tc at 2.68–2.74 Å, 3 Pt at 2.74 Å
   Pt: 6 Pt at 2.74 Å, 6 Tc at 2.74 Å


Polymorphs of Rb2LiTc2O8 (±2 kcal/mol)

1) P1, 220.5 Å³ per formula unit, energy above the lowest 0.0 kcal/mol; a = 5.535 Å, b = 6.023 Å, c = 7.625 Å, α = 110.3 °, β = 106.6 °, γ = 97.9 °
   Rb: 10 to 11 O at 2.78–3.64 Å
   Li: 4 O at 1.85–1.98 Å
   Tc: 4 O at 1.71–1.80 Å
   O: 1 Tc at 1.71–1.80 Å, 0 to 1 Li at 1.85–1.98 Å, 2 to 3 Rb at 2.78–3.64 Å
2) P1, 221.0 Å³ per formula unit, energy above the lowest 2.3 kcal/mol; a = 5.508 Å, b = 6.293 Å, c = 7.539 Å, α = 113.1 °, β = 109.9 °, γ = 92.8 °
   Rb: 8 O at 2.82–3.09 Å
   Li: 4 O at 1.92–2.26 Å
   Tc: 4 O at 1.71–1.78 Å
   O: 1 Tc at 1.71–1.78 Å, 2 Rb at 2.82–3.09 Å, 0 to 1 Li at 1.92–2.26 Å


Polymorphs of Rb3Tc (±7 meV/atom)

a) Fm-3m, 208.8 Å³ per formula unit, relative energy 0 meV/atom; a = 9.418 Å
   Rb (0.750, 0.250, 0.750): 10 Rb at 4.08–4.71 Å, 4 Tc at 4.08 Å
   Rb (0.000, 0.000, 0.500): 8 Rb at 4.08 Å
   Tc (0.000, 0.000, 0.000): 8 Rb at 4.08 Å
b) Cm, 208.6 Å³ per formula unit, relative energy 0 meV/atom; a = 9.396 Å, b = 9.412 Å, c = 6.653 Å, β = 134.8 °
   Rb (0.500, 0.750, 0.500): 4 Tc at 4.07 Å, 10 Rb at 4.07–4.72 Å
   Rb (0.500, 0.000, 0.000): 8 Rb at 4.07 Å
   Tc (0.000, 0.000, 1.000): 8 Rb at 4.07 Å